## CrFe2Se4 polymorphs (computed, ±7 meV/atom)

a) P-1, 156.9 Å³ per formula unit, energy above the lowest 58 meV/atom; a = 3.743 Å, b = 6.137 Å, c = 7.122 Å, α = 99.5 °, β = 103.3 °, γ = 90.2 °
   Cr (0.500, 0.500, 0.000): 6 Se at 2.56 Å
   Fe (0.075, 0.912, 0.167): 4 Se at 2.37–2.42 Å
   Se (0.931, 0.695, 0.840): 2 Fe at 2.42 Å, 2 Cr at 2.57 Å
   Se (0.358, 0.221, 0.679): 2 Fe at 2.37 Å, 1 Cr at 2.56 Å

b) Cm, 131.1 Å³ per formula unit, energy above the lowest 0 meV/atom; a = 13.045 Å, b = 3.605 Å, c = 6.287 Å, β = 117.5 °
   Cr (0.241, 0.000, 0.217): 6 Se at 2.49–2.58 Å
   Fe (0.003, 0.500, 0.496): 6 Se at 2.50–2.62 Å
   Fe (0.259, 0.500, 0.792): 6 Se at 2.47–2.63 Å
   Se (0.135, 0.000, 0.469): 1 Cr at 2.55 Å, 4 Fe at 2.55–2.63 Å
   Se (0.364, 0.500, 0.522): 2 Cr at 2.58 Å, 3 Fe at 2.62 Å
   Se (0.115, 0.500, 0.953): 2 Cr at 2.49 Å, 2 Fe at 2.50–2.55 Å
   Se (0.383, 0.000, 0.051): 3 Fe at 2.47–2.50 Å, 1 Cr at 2.51 Å

c) C2/m, 127.4 Å³ per formula unit, energy above the lowest 11 meV/atom; a = 12.818 Å, b = 3.551 Å, c = 6.236 Å, β = 116.1 °
   Cr (0.000, 0.000, 0.500): 6 Se at 2.51–2.53 Å
   Fe (0.260, 0.000, 0.811): 6 Se at 2.45–2.67 Å
   Se (0.136, 0.500, 0.478): 2 Cr at 2.53 Å, 3 Fe at 2.66 Å
   Se (0.393, 0.500, 0.053): 3 Fe at 2.45 Å, 1 Cr at 2.51 Å